# LiG2Ga in Fm-3m (No. 225): G = Ce, Pr, Nd, Pm, Gd, Dy, Ho, Er and Yb (computed, ±0.05 eV per atom)

compound,a (Å),volume per formula unit (Å³),shortest distance from G (Å),energy of formation (eV per formula unit)
LiCe2Ga,7.408,101.6,3.21,-1.19
LiPr2Ga,7.374,100.2,3.19,-1.31
LiNd2Ga,7.336,98.7,3.18,-1.32
LiPm2Ga,7.296,97.1,3.16,-1.34
LiGd2Ga,7.229,94.4,3.13,-1.36
LiDy2Ga,7.131,90.7,3.09,-1.42
LiHo2Ga,7.098,89.4,3.07,-1.45
LiEr2Ga,7.074,88.5,3.06,-1.42
LiYb2Ga,7.366,99.9,3.19,-1.01

* * *

# LiGaR2 in Pna2_1 (No. 33): R = O, S and Se (±3 kJ/mol per atom)

| compound | a (Å) | b (Å) | c (Å) | volume per formula unit (Å³) | R–Ga distance (Å) | formation energy (kJ/mol) |
| --- | --- | --- | --- | --- | --- | --- |
| LiGaO2 | 5.382 | 6.331 | 4.989 | 42.5 | 1.84 | -914 |
| LiGaS2 | 6.496 | 7.804 | 6.203 | 78.6 | 2.27 | -478 |
| LiGaSe2 | 6.819 | 8.193 | 6.531 | 91.2 | 2.39 | -419 |

* * *

# Relaxed crystal structures

### LiGaO2
Space group P4/mmm (No. 123), 4 atoms in the conventional cell
Cell: a = 2.931 Å, c = 3.795 Å
Li ×1 at 0.5000 0.5000 0.0000
Ga ×1 at 0.0000 0.0000 0.5000
O ×1 at 0.0000 0.0000 0.0000
O ×1 at 0.5000 0.5000 0.5000
Volume 32.6 Å³ per formula unit, formation energy -834 kJ/mol

### LiGa5O8
Space group Pmna (No. 53), 28 atoms in the conventional cell
Cell: a = 5.834 Å, b = 5.744 Å, c = 8.139 Å
Li ×2 at 0.0000 0.5000 0.5000
Ga ×4 at 0.5000 0.7568 0.6167
Ga ×2 at 0.5000 0.0000 0.0000
Ga ×4 at 0.2500 0.2699 0.7500
O ×4 at 0.5000 0.9812 0.2430
O ×8 at 0.2379 0.2404 0.5115
O ×4 at 0.0000 0.4908 0.7544
Volume 136.4 Å³ per formula unit, formation energy -3141 kJ/mol

* * *

# Crystal structures of LiGa5O8 (±9 kJ/mol)

a) P4_332, 136.4 Å³ per formula unit, relative energy 0.0 kJ/mol
   Li: 6 O at 2.06 Å
   Ga: 6 O at 1.92–2.03 Å
   Ga: 4 O at 1.85–1.89 Å
   O: 3 Ga at 1.85–1.97 Å, 1 Li at 2.06 Å
   O: 4 Ga at 1.89–2.03 Å

b) Pmna, 136.4 Å³ per formula unit, relative energy 7.5 kJ/mol
   Li: 6 O at 2.04–2.07 Å
   Ga: 4 O at 1.85–1.89 Å
   Ga: 6 O at 1.96–1.98 Å
   Ga: 6 O at 1.93–2.05 Å
   O: 4 Ga at 1.89–2.05 Å
   O: 3 Ga at 1.85–1.96 Å, 1 Li at 2.04 Å
   O: 3 Ga at 1.85–1.93 Å, 1 Li at 2.07 Å

* * *

# Relaxed crystal structures (±0.7 kcal/mol per atom)

### LiGaSi2O6
Space group P2_1/c (No. 14), 40 atoms in the conventional cell
Cell: a = 9.123 Å, b = 8.558 Å, c = 5.207 Å, β = 102.40 °
Li ×4 at 0.7489 0.9922 0.0173; neighbours 5 O at 2.04–2.30 Å
Ga ×4 at 0.7503 0.3495 0.0191; neighbours 6 O at 1.89–2.08 Å
Si ×4 at 0.4516 0.3407 0.2280; neighbours 4 O at 1.59–1.64 Å
Si ×4 at 0.0501 0.3395 0.8041; neighbours 4 O at 1.59–1.64 Å
O ×4 at 0.6148 0.0127 0.3062; neighbours 1 Si at 1.59 Å, 1 Ga at 1.89 Å, 1 Li at 2.14 Å
O ×4 at 0.3647 0.8316 0.2022; neighbours 1 Si at 1.64 Å, 2 Ga at 1.97–2.08 Å, 1 Li at 2.04 Å
O ×4 at 0.8658 0.3326 0.7391; neighbours 1 Si at 1.64 Å, 2 Ga at 1.98–2.08 Å, 1 Li at 2.05 Å
O ×4 at 0.6102 0.7309 0.5261; neighbours 2 Si at 1.62 Å, 1 Li at 2.30 Å
O ×4 at 0.1058 0.2839 0.1075; neighbours 2 Si at 1.62 Å
O ×4 at 0.1236 0.5042 0.7644; neighbours 1 Si at 1.59 Å, 1 Ga at 1.90 Å, 1 Li at 2.06 Å
Volume 99.3 Å³ per formula unit, formation energy -663 kcal/mol

---

### Li2Ga3Ti3O12
Space group C2/m (No. 12), 80 atoms in the conventional cell
Cell: a = 10.138 Å, b = 18.023 Å, c = 5.886 Å, β = 125.39 °
Li ×4 at 0.7500 0.7500 0.5000; neighbours 6 O at 2.10–2.14 Å
Li ×2 at 0.0000 0.0000 0.0000; neighbours 6 O at 2.04–2.18 Å
Li ×2 at 0.0000 0.0000 0.5000; neighbours 6 O at 2.04–2.19 Å
Ti ×4 at 0.0000 0.6644 0.0000; neighbours 6 O at 1.83–2.07 Å
Ti ×8 at 0.7649 0.9118 0.5180; neighbours 6 O at 1.85–2.00 Å
Ga ×8 at 0.1277 0.8322 0.8816; neighbours 4 O at 1.82–1.86 Å
Ga ×4 at 0.5000 0.8253 0.5000; neighbours 6 O at 1.97–2.00 Å
O ×8 at 0.9882 0.9107 0.7403; neighbours 1 Ga at 1.82 Å, 1 Ti at 1.85 Å, 2 Li at 2.18–2.19 Å
O ×8 at 0.4932 0.7541 0.2401; neighbours 2 Ga at 1.85–1.97 Å, 1 Ti at 2.07 Å, 1 Li at 2.12 Å
O ×4 at 0.7425 0.5000 0.3054; neighbours 2 Ti at 1.92 Å, 1 Li at 2.04 Å
O ×4 at 0.7570 0.0000 0.3230; neighbours 2 Ti at 1.93 Å, 1 Li at 2.04 Å
O ×8 at 0.5248 0.8961 0.2724; neighbours 2 Ti at 1.83–2.00 Å, 1 Ga at 1.97 Å
O ×8 at 0.7589 0.6646 0.2669; neighbours 2 Ga at 1.85–2.00 Å, 1 Ti at 1.98 Å, 1 Li at 2.10 Å
O ×8 at 0.7425 0.8373 0.2465; neighbours 1 Ga at 1.86 Å, 2 Ti at 2.00 Å, 1 Li at 2.14 Å
Volume 219.2 Å³ per formula unit, formation energy -1197 kcal/mol

---

### LiGaVO4
Space group Cc (No. 9), 28 atoms in the conventional cell
Cell: a = 8.069 Å, b = 8.529 Å, c = 5.735 Å, β = 134.27 °
Li ×4 at 0.0009 0.3927 0.2604; neighbours 4 O at 1.93–2.03 Å
V ×4 at 0.2287 0.2537 0.9932; neighbours 6 O at 1.74–2.06 Å
Ga ×4 at 0.5049 0.5220 0.4892; neighbours 6 O at 1.92–2.30 Å
O ×4 at 0.2791 0.4806 0.0285; neighbours 2 Ga at 1.92–1.99 Å, 1 Li at 1.94 Å, 1 V at 1.96 Å
O ×4 at 0.7269 0.4789 0.4635; neighbours 1 Li at 1.93 Å, 2 Ga at 1.93–1.95 Å, 1 V at 1.99 Å
O ×4 at 0.5106 0.7482 0.9890; neighbours 2 V at 1.74–2.06 Å, 1 Li at 2.03 Å, 1 Ga at 2.30 Å
O ×4 at 0.4991 0.7484 0.5260; neighbours 2 V at 1.92–2.06 Å, 1 Ga at 1.95 Å, 1 Li at 1.97 Å
Volume 70.7 Å³ per formula unit, formation energy -383 kcal/mol

---

### Li4Ga3VO8
Space group P1 (No. 1), 16 atoms in the conventional cell
Cell: a = 4.967 Å, b = 5.442 Å, c = 6.372 Å, α = 90.02 °, β = 90.04 °, γ = 90.07 °
Li ×1 at 0.5032 0.9181 0.3755; neighbours 4 O at 1.94–1.98 Å
Li ×1 at 0.0061 0.5785 0.8765; neighbours 4 O at 1.97–2.01 Å
Li ×1 at 0.5039 0.4164 0.1259; neighbours 4 O at 1.96 Å
Li ×1 at 0.0055 0.0845 0.6231; neighbours 4 O at 1.97 Å
V ×1 at 0.5052 0.9144 0.8726; neighbours 4 O at 1.89–1.92 Å
Ga ×1 at 0.9996 0.5851 0.3732; neighbours 4 O at 1.84 Å
Ga ×1 at 0.5000 0.4157 0.6219; neighbours 4 O at 1.83–1.85 Å
Ga ×1 at 0.9992 0.0854 0.1302; neighbours 4 O at 1.84 Å
O ×1 at 0.1197 0.9319 0.8895; neighbours 1 Ga at 1.85 Å, 1 V at 1.92 Å, 2 Li at 1.97–2.01 Å
O ×1 at 0.1085 0.9082 0.3629; neighbours 2 Ga at 1.84 Å, 2 Li at 1.96–1.98 Å
O ×1 at 0.6082 0.5806 0.8612; neighbours 1 Ga at 1.85 Å, 1 V at 1.89 Å, 2 Li at 1.98 Å
O ×1 at 0.6277 0.5737 0.3862; neighbours 2 Ga at 1.84 Å, 2 Li at 1.96 Å
O ×1 at 0.1281 0.4318 0.6111; neighbours 2 Ga at 1.84 Å, 2 Li at 1.97–1.99 Å
O ×1 at 0.1080 0.4088 0.1398; neighbours 2 Ga at 1.84 Å, 2 Li at 1.97 Å
O ×1 at 0.6081 0.0937 0.6311; neighbours 1 Ga at 1.83 Å, 1 V at 1.89 Å, 2 Li at 1.96–1.98 Å
O ×1 at 0.6264 0.0731 0.1193; neighbours 1 Ga at 1.85 Å, 1 V at 1.89 Å, 2 Li at 1.94–1.97 Å
Volume 172.2 Å³ per formula unit, formation energy -867 kcal/mol

---

### LiGa4W2O12
Space group P2 (No. 3), 19 atoms in the conventional cell
Cell: a = 4.596 Å, b = 8.971 Å, c = 4.600 Å, β = 91.12 °
Li ×1 at 0.5000 0.2498 0.0000; neighbours 4 O at 1.80 Å
Ga ×1 at 0.5000 0.3393 0.5000; neighbours 6 O at 1.93–2.01 Å
Ga ×1 at 0.5000 0.6644 0.5000; neighbours 6 O at 1.96–2.00 Å
Ga ×1 at 0.0000 0.1619 0.0000; neighbours 6 O at 1.95–2.04 Å
Ga ×1 at 0.0000 0.8395 0.0000; neighbours 6 O at 1.95–2.08 Å
W ×1 at 0.5000 0.9955 0.5000; neighbours 6 O at 1.94–2.01 Å
W ×1 at 0.0000 0.5072 0.0000; neighbours 6 O at 1.86–1.97 Å
O ×2 at 0.3072 0.1696 0.2993; neighbours 1 Li at 1.80 Å, 2 Ga at 1.95–1.98 Å, 1 W at 2.01 Å
O ×2 at 0.3018 0.8298 0.3027; neighbours 2 Ga at 1.95 Å, 1 W at 1.96 Å
O ×2 at 0.2989 0.4993 0.2994; neighbours 1 W at 1.93 Å, 2 Ga at 1.93–1.97 Å
O ×2 at 0.7953 0.0017 0.2039; neighbours 1 W at 1.94 Å, 2 Ga at 1.97 Å
O ×2 at 0.8024 0.3393 0.1890; neighbours 1 Li at 1.81 Å, 1 W at 1.97 Å, 2 Ga at 2.01–2.04 Å
O ×2 at 0.8052 0.6566 0.1958; neighbours 1 W at 1.86 Å, 2 Ga at 2.00–2.08 Å
Volume 189.6 Å³ per formula unit, formation energy -948 kcal/mol

---

### LiGaW2O8
Space group P2/c (No. 13), 24 atoms in the conventional cell
Cell: a = 9.239 Å, b = 5.629 Å, c = 4.869 Å, β = 90.21 °
Li ×2 at 0.5000 0.6679 0.7500; neighbours 6 O at 2.10–2.13 Å
Ga ×2 at 0.0000 0.6708 0.7500; neighbours 6 O at 1.91–2.09 Å
W ×4 at 0.7492 0.8163 0.2474; neighbours 6 O at 1.73–2.20 Å
O ×4 at 0.8863 0.6172 0.4109; neighbours 1 W at 1.87 Å, 2 Ga at 1.98–2.09 Å
O ×4 at 0.8687 0.8829 0.9257; neighbours 1 Ga at 1.91 Å, 2 W at 1.96–2.20 Å
O ×4 at 0.6493 0.8983 0.5623; neighbours 2 W at 1.85–2.06 Å, 1 Li at 2.10 Å
O ×4 at 0.6275 0.3800 0.6026; neighbours 1 W at 1.73 Å, 2 Li at 2.10–2.13 Å
Volume 126.6 Å³ per formula unit, formation energy -635 kcal/mol

* * *

# Mg14LGa in Amm2 (No. 38): L = Cr, Fe, Co and Cu (±1.2 kcal/mol per atom)

compound,a (Å),b (Å),c (Å),volume per formula unit (Å³),energy of formation (kcal/mol)
Mg14CrGa,10.131,6.262,10.846,344.0,17
Mg14FeGa,10.039,6.259,10.760,338.0,21
Mg14CoGa,9.958,6.269,10.727,334.8,15
Mg14CuGa,9.997,6.322,10.744,339.5,2

* * *

# Crystal structures of MgGa5 (±7 meV/atom)

1) Amm2, 110.5 Å³ per formula unit, energy above the lowest 8 meV/atom
   Mg: 10 Ga at 2.92–2.99 Å, 2 Mg at 3.17 Å
   Ga: 10 Ga at 2.83–2.97 Å
   Ga: 6 Ga at 2.83–2.94 Å, 4 Mg at 2.99 Å
   Ga: 8 Ga at 2.87–2.99 Å, 2 Mg at 2.96 Å
   Ga: 8 Ga at 2.80–2.99 Å, 2 Mg at 2.92 Å
   Ga: 8 Ga at 2.80–2.97 Å, 2 Mg at 2.92 Å
2) P-6m2, 111.6 Å³ per formula unit, energy above the lowest 37 meV/atom
   Mg: 6 Ga at 2.93 Å, 6 Mg at 3.06 Å
   Ga: 3 Ga at 2.86 Å, 3 Mg at 2.93 Å
   Ga: 6 Ga at 2.86–2.91 Å
   Ga: 6 Ga at 2.91 Å
3) R32, 109.8 Å³ per formula unit, energy above the lowest 0 meV/atom
   Mg: 12 Ga at 2.95 Å
   Ga: 10 Ga at 2.91–3.01 Å, 2 Mg at 2.95 Å
   Ga: 9 Ga at 2.91–3.01 Å, 3 Mg at 2.96 Å
4) Cm, 110.4 Å³ per formula unit, energy above the lowest 7 meV/atom
   Mg: 10 Ga at 2.91–3.01 Å, 2 Mg at 3.20 Å
   Ga: 8 Ga at 2.83–3.00 Å, 2 Mg at 2.99 Å
   Ga: 7 Ga at 2.86–3.00 Å, 3 Mg at 2.94–3.01 Å
   Ga: 8 Ga at 2.80–3.00 Å, 2 Mg at 2.91 Å
   Ga: 9 Ga at 2.87–2.98 Å, 1 Mg at 2.91 Å
   Ga: 8 Ga at 2.80–3.00 Å, 2 Mg at 2.91 Å
5) P-62m, 110.3 Å³ per formula unit, energy above the lowest 8 meV/atom
   Mg: 12 Ga at 2.95–2.98 Å
   Ga: 10 Ga at 2.95–2.97 Å, 2 Mg at 2.98 Å
   Ga: 9 Ga at 2.95–2.97 Å, 3 Mg at 2.95 Å

* * *

# Relaxed crystal structures (±0.05 eV/atom)

Mg14ZnGa
Space group Amm2 (No. 38), 32 atoms in the conventional cell
Cell: a = 10.109 Å, b = 6.329 Å, c = 10.789 Å
Mg ×2; neighbours 12 Mg at 3.10–3.21 Å
Mg ×2; neighbours 12 Mg at 3.10–3.22 Å
Mg ×4; neighbours 2 Zn at 3.03–3.22 Å, 8 Mg at 3.05–3.17 Å, 2 Ga at 3.05–3.20 Å
Mg ×4; neighbours 12 Mg at 3.10–3.24 Å
Mg ×8; neighbours 1 Zn at 2.99 Å, 1 Ga at 2.99 Å, 10 Mg at 3.05–3.24 Å
Mg ×4; neighbours 1 Zn at 3.05 Å, 11 Mg at 3.07–3.17 Å
Mg ×4; neighbours 11 Mg at 3.08–3.16 Å, 1 Ga at 3.08 Å
Zn ×2; neighbours 10 Mg at 2.99–3.22 Å
Ga ×2; neighbours 10 Mg at 2.99–3.20 Å
Volume 345.1 Å³ per formula unit, formation energy -0.007 eV/atom

---

Mg6ZnGa
Space group Amm2 (No. 38), 16 atoms in the conventional cell
Cell: a = 4.921 Å, b = 6.333 Å, c = 10.491 Å
Mg ×4; neighbours 2 Zn at 3.04–3.08 Å, 8 Mg at 3.05–3.17 Å, 2 Ga at 3.06 Å
Mg ×4; neighbours 8 Mg at 3.00–3.20 Å, 2 Zn at 3.03 Å, 2 Ga at 3.05 Å
Mg ×2; neighbours 10 Mg at 3.00–3.17 Å, 2 Zn at 3.01 Å
Mg ×2; neighbours 2 Ga at 3.02 Å, 10 Mg at 3.02–3.17 Å
Zn ×2; neighbours 10 Mg at 3.01–3.08 Å
Ga ×2; neighbours 10 Mg at 3.02–3.07 Å
Volume 163.5 Å³ per formula unit, formation energy -0.019 eV/atom

---

Mg6ZnGa
Space group Amm2 (No. 38), 16 atoms in the conventional cell
Cell: a = 5.042 Å, b = 6.131 Å, c = 10.607 Å
Mg ×4; neighbours 8 Mg at 3.01–3.17 Å, 2 Ga at 3.03 Å, 2 Zn at 3.03–3.10 Å
Mg ×2; neighbours 10 Mg at 3.04–3.11 Å, 2 Zn at 3.07 Å
Mg ×4; neighbours 8 Mg at 2.99–3.17 Å, 2 Zn at 3.01 Å, 2 Ga at 3.03–3.10 Å
Mg ×2; neighbours 10 Mg at 3.04–3.11 Å, 2 Ga at 3.07 Å
Zn ×2; neighbours 10 Mg at 3.01–3.10 Å
Ga ×2; neighbours 10 Mg at 3.03–3.10 Å
Volume 163.9 Å³ per formula unit, formation energy -0.018 eV/atom

---

Mg14ZrGa
Space group Amm2 (No. 38), 32 atoms in the conventional cell
Cell: a = 10.189 Å, b = 6.183 Å, c = 11.093 Å
Mg ×2; neighbours 12 Mg at 3.09–3.18 Å
Mg ×2; neighbours 12 Mg at 3.09–3.18 Å
Mg ×4; neighbours 8 Mg at 3.04–3.14 Å, 2 Ga at 3.10–3.25 Å, 2 Zr at 3.15–3.20 Å
Mg ×4; neighbours 12 Mg at 3.07–3.21 Å
Mg ×8; neighbours 10 Mg at 3.06–3.22 Å, 1 Ga at 3.09 Å, 1 Zr at 3.10 Å
Mg ×4; neighbours 1 Zr at 3.09 Å, 11 Mg at 3.09–3.21 Å
Mg ×4; neighbours 1 Ga at 3.04 Å, 11 Mg at 3.09–3.22 Å
Zr ×2; neighbours 10 Mg at 3.09–3.20 Å, 2 Ga at 3.09 Å
Ga ×2; neighbours 10 Mg at 3.04–3.25 Å, 2 Zr at 3.09 Å
Volume 349.4 Å³ per formula unit, formation energy -0.014 eV/atom